Crystal structures (computed, ±0.05 eV per atom)

Zr2H12N10O35
Space group P-3c1 (No. 165), 118 atoms in the conventional cell
Cell: a = 10.251 Å, c = 14.566 Å
Zr ×4 at 0.3333 0.6667 0.0314; neighbours 9 O at 2.20–2.25 Å
H ×12 at 0.4561 0.5647 0.6723; neighbours 1 O at 0.98 Å
H ×12 at 0.8195 0.5621 0.3365; neighbours 1 O at 0.98 Å
N ×6 at 0.6939 0.6939 0.2500; neighbours 3 O at 1.24–1.26 Å
N ×12 at 0.2272 0.3968 0.4507; neighbours 3 O at 1.19–1.28 Å
N ×2 at 0.0000 0.0000 0.7500; neighbours 2 O at 1.11 Å
O ×12 at 0.1067 0.8087 0.7156; neighbours 1 N at 1.24 Å
O ×12 at 0.8027 0.5026 0.5774; neighbours 1 N at 1.28 Å, 1 Zr at 2.25 Å
O ×12 at 0.8767 0.5598 0.9804; neighbours 1 N at 1.28 Å, 1 Zr at 2.25 Å
O ×12 at 0.7245 0.8223 0.9161; neighbours 1 N at 1.19 Å
O ×12 at 0.6517 0.1664 0.3682; neighbours 2 H at 0.98 Å, 1 Zr at 2.20 Å
O ×6 at 0.4288 0.0000 0.2500; neighbours 1 N at 1.26 Å
O ×4 at 0.0000 0.0000 0.1735; neighbours 1 N at 1.11 Å
Volume 662.8 Å³ per formula unit, formation energy -49.97 eV per formula unit

CsSeO4
Space group C2/c (No. 15), 24 atoms in the conventional cell
Cell: a = 7.980 Å, b = 8.259 Å, c = 7.815 Å, β = 115.23 °
Cs ×4 at 0.0000 0.6246 0.2500; neighbours 12 O at 3.05–3.48 Å
Se ×4 at 0.5000 0.5998 0.2500; neighbours 4 O at 1.61–1.68 Å
O ×8 at 0.8314 0.9935 0.1023; neighbours 1 Se at 1.61 Å, 3 Cs at 3.05–3.48 Å
O ×8 at 0.4281 0.7483 0.3494; neighbours 1 Se at 1.68 Å, 3 Cs at 3.11–3.33 Å
Volume 116.5 Å³ per formula unit, formation energy -5.90 eV per formula unit

KMnSn3O8
Space group P1 (No. 1), 13 atoms in the conventional cell
Cell: a = 3.172 Å, b = 7.360 Å, c = 7.479 Å, α = 87.60 °, β = 79.67 °, γ = 78.54 °
K ×1 at 0.5051 0.0148 0.0063; neighbours 10 O at 2.84–3.42 Å
Mn ×1 at 0.1596 0.4848 0.1824; neighbours 6 O at 1.90–2.33 Å
Sn ×1 at 0.8390 0.5139 0.8295; neighbours 6 O at 2.02–2.09 Å
Sn ×1 at 0.6482 0.1906 0.5069; neighbours 6 O at 2.01–2.12 Å
Sn ×1 at 0.3367 0.8067 0.4787; neighbours 6 O at 1.96–2.12 Å
O ×1 at 0.1565 0.2982 0.3730; neighbours 1 Mn at 1.94 Å, 2 Sn at 2.02 Å, 1 K at 3.40 Å
O ×1 at 0.8221 0.7071 0.6279; neighbours 3 Sn at 2.03–2.06 Å
O ×1 at 0.4605 0.3791 0.7069; neighbours 3 Sn at 2.01–2.09 Å, 1 K at 3.42 Å
O ×1 at 0.5076 0.6146 0.2921; neighbours 2 Mn at 1.90–2.13 Å, 1 Sn at 1.96 Å
O ×1 at 0.2203 0.6457 0.9584; neighbours 1 Mn at 2.01 Å, 2 Sn at 2.07–2.09 Å, 2 K at 3.08–3.16 Å
O ×1 at 0.8642 0.3461 0.0492; neighbours 2 Mn at 1.93–2.33 Å, 1 Sn at 2.02 Å, 2 K at 2.84–2.94 Å
O ×1 at 0.8230 0.9508 0.3511; neighbours 3 Sn at 2.08–2.12 Å, 2 K at 2.92–3.14 Å
O ×1 at 0.1572 0.0476 0.6374; neighbours 3 Sn at 2.10–2.12 Å, 2 K at 3.13–3.17 Å
Volume 168.3 Å³ per formula unit, formation energy -25.96 eV per formula unit